## Relaxed crystal structure (computed, machine-learned potential, ±0.03 eV/atom)

Co2O3F
Space group C2/m (No. 12), 48 atoms in the conventional cell
Cell: a = 17.351 Å, b = 5.815 Å, c = 4.341 Å, β = 92.70 °
Co ×4 at 0.7561 0.5000 0.4766
Co ×2 at 0.5000 0.5000 0.5000
Co ×2 at 0.5000 0.0000 0.5000
Co ×8 at 0.8750 0.2460 0.0010
O ×4 at 0.9232 0.0000 0.8107
O ×4 at 0.6714 0.0000 0.8106
O ×8 at 0.7988 0.7511 0.6958
O ×8 at 0.5491 0.2509 0.6946
F ×4 at 0.6812 0.5000 0.7801
F ×4 at 0.9282 0.5000 0.7880
Volume 54.7 Å³ per formula unit, formation energy -1.212 eV/atom